## Relaxed crystal structure (computed, ±0.03 eV per atom)

### CaBi2B2O7
Space group Pnma (No. 62), 48 atoms in the conventional cell
Cell: a = 8.877 Å, b = 12.431 Å, c = 5.493 Å
Ca ×4 at 0.8261 0.2500 0.5497; neighbours 8 O at 2.31–2.91 Å
Bi ×8 at 0.6686 0.4095 0.0679; neighbours 6 O at 2.08–2.88 Å
B ×8 at 0.4756 0.3795 0.4860; neighbours 3 O at 1.35–1.40 Å
O ×8 at 0.1105 0.8780 0.7721; neighbours 1 B at 1.40 Å, 2 Bi at 2.18–2.75 Å, 1 Ca at 2.44 Å
O ×8 at 0.8990 0.3889 0.8018; neighbours 1 B at 1.35 Å, 1 Ca at 2.31 Å, 2 Bi at 2.53–2.88 Å
O ×4 at 0.3723 0.7500 0.0287; neighbours 2 Bi at 2.08 Å, 2 Ca at 2.68–2.91 Å
O ×8 at 0.1287 0.1241 0.0408; neighbours 1 B at 1.37 Å, 1 Bi at 2.22 Å, 1 Ca at 2.40 Å
Volume 151.5 Å³ per formula unit, formation energy -27.31 eV per formula unit

## Relaxed crystal structure (±0.7 kcal/mol per atom)

CdBiBF10
Space group P2_1/c (No. 14), 52 atoms in the conventional cell
Cell: a = 8.286 Å, b = 9.353 Å, c = 8.909 Å, β = 92.90 °
Cd ×4 at 0.6755 0.4763 0.2874; neighbours 8 F at 2.25–2.39 Å
Bi ×4 at 0.8346 0.0655 0.2319; neighbours 6 F at 1.94–2.00 Å
B ×4 at 0.4385 0.2714 0.9966; neighbours 4 F at 1.39 Å
F ×4 at 0.5577 0.2014 0.9187; neighbours 1 B at 1.40 Å, 1 Cd at 2.28 Å
F ×4 at 0.3499 0.3609 0.8989; neighbours 1 B at 1.39 Å, 1 Cd at 2.25 Å
F ×4 at 0.3347 0.1703 0.0551; neighbours 1 B at 1.40 Å, 1 Cd at 2.30 Å
F ×4 at 0.5113 0.3527 0.1118; neighbours 1 B at 1.39 Å, 1 Cd at 2.33 Å
F ×4 at 0.8247 0.0776 0.4497; neighbours 1 Bi at 1.95 Å
F ×4 at 0.8416 0.0732 0.0091; neighbours 1 Bi at 1.99 Å, 1 Cd at 2.39 Å
F ×4 at 0.5936 0.0577 0.2011; neighbours 1 Bi at 2.00 Å, 1 Cd at 2.36 Å
F ×4 at 0.0752 0.0736 0.2442; neighbours 1 Bi at 1.99 Å, 1 Cd at 2.29 Å
F ×4 at 0.8413 0.8579 0.2338; neighbours 1 Bi at 1.94 Å
F ×4 at 0.8220 0.2785 0.2259; neighbours 1 Bi at 2.00 Å, 1 Cd at 2.29 Å
Volume 172.4 Å³ per formula unit, formation energy -709 kcal/mol